## Relaxed crystal structure (computed, machine-learned potential, ±0.7 kcal/mol per atom)

BaPr2O4
Space group Pnma (No. 62), 28 atoms in the conventional cell
Cell: a = 10.540 Å, b = 3.613 Å, c = 12.433 Å
Ba ×4 at 0.2499 0.2500 0.8531; neighbours 8 O at 2.77–3.03 Å
Pr ×4 at 0.9185 0.7500 0.3887; neighbours 6 O at 2.34–2.45 Å
Pr ×4 at 0.5751 0.2500 0.3871; neighbours 6 O at 2.32–2.47 Å
O ×4 at 0.9306 0.7500 0.5765; neighbours 3 Pr at 2.34–2.45 Å, 2 Ba at 2.77 Å
O ×4 at 0.0121 0.7500 0.2168; neighbours 3 Pr at 2.32–2.35 Å, 2 Ba at 2.90–3.03 Å
O ×4 at 0.6243 0.7500 0.5163; neighbours 3 Pr at 2.42–2.47 Å, 2 Ba at 2.77 Å
O ×4 at 0.7869 0.2500 0.3259; neighbours 3 Pr at 2.36–2.41 Å, 2 Ba at 2.89 Å
Volume 118.4 Å³ per formula unit, formation energy -566 kcal/mol